# Crystal structures (calculated, ±0.05 eV per atom)

Na9Ca8Nb4P9S9O72
Space group P1 (No. 1), 111 atoms in the conventional cell
Cell: a = 8.786 Å, b = 8.872 Å, c = 22.603 Å, α = 91.87 °, β = 90.03 °, γ = 119.31 °
Na: neighbours 5 to 8 O at 2.22–3.00 Å
Ca: neighbours 6 to 7 O at 2.21–3.15 Å
Nb: neighbours 6 O at 1.87–2.09 Å
P: neighbours 4 O at 1.48–1.63 Å
S: neighbours 4 O at 1.44–1.54 Å
O: neighbours 0 to 1 S at 1.44–1.54 Å, 0 to 2 Ca at 2.21–3.15 Å, 0 to 3 Na at 2.22–3.00 Å, 0 to 1 P at 1.48–1.63 Å, 0 to 1 Nb at 1.87–2.09 Å
Volume 1535.2 Å³ per formula unit, formation energy -275.84 eV per formula unit

Pd5InP
Space group P4/mmm (No. 123), 7 atoms in the conventional cell
Cell: a = 3.911 Å, c = 6.888 Å
In ×1 at 0.0000 0.0000 0.0000; neighbours 12 Pd at 2.77–2.83 Å
P ×1 at 0.5000 0.5000 0.5000; neighbours 8 Pd at 2.40 Å
Pd ×4 at 0.5000 0.0000 0.2977; neighbours 2 P at 2.40 Å, 7 Pd at 2.77–2.83 Å, 2 In at 2.83 Å
Pd ×1 at 0.5000 0.5000 0.0000; neighbours 4 In at 2.77 Å, 8 Pd at 2.83 Å
Volume 105.3 Å³ per formula unit, formation energy -4.40 eV per formula unit

Ba5Os3ClO15
Space group P6_3cm (No. 185), 48 atoms in the conventional cell
Cell: a = 10.849 Å, c = 7.785 Å
Ba ×6 at 0.2621 0.2621 0.2678; neighbours 9 O at 2.73–3.18 Å, 2 Cl at 3.34–3.55 Å
Ba ×4 at 0.3333 0.6667 0.0007; neighbours 9 O at 2.70–2.75 Å
Os ×6 at 0.0000 0.6111 0.7152; neighbours 5 O at 1.72–1.85 Å
Cl ×2 at 0.0000 0.0000 0.5419; neighbours 6 Ba at 3.34–3.55 Å
O ×12 at 0.8675 0.6119 0.5683; neighbours 1 Os at 1.84 Å, 3 Ba at 2.73–2.86 Å
O ×12 at 0.4209 0.8690 0.7468; neighbours 1 Os at 1.85 Å, 3 Ba at 2.70–2.75 Å
O ×6 at 0.0000 0.7059 0.8930; neighbours 1 Os at 1.72 Å, 3 Ba at 2.94–3.18 Å
Volume 396.8 Å³ per formula unit, formation energy -49.94 eV per formula unit

Ba5Ru2Cl2O9
Space group P6_3/mmc (No. 194), 36 atoms in the conventional cell
Cell: a = 5.789 Å, c = 24.891 Å
Ba ×4 at 0.6667 0.3333 0.8290; neighbours 9 O at 2.68–2.92 Å, 1 Cl at 3.12 Å
Ba ×4 at 0.3333 0.6667 0.5818; neighbours 3 O at 2.53 Å, 4 Cl at 3.18–3.46 Å
Ba ×2 at 0.6667 0.3333 0.2500; neighbours 12 O at 2.90–2.91 Å
Ru ×4 at 0.0000 0.0000 0.8063; neighbours 6 O at 1.87–2.07 Å
Cl ×4 at 0.6667 0.3333 0.5458; neighbours 5 Ba at 3.12–3.46 Å
O ×6 at 0.1516 0.3033 0.2500; neighbours 2 Ru at 2.07 Å, 4 Ba at 2.68–2.90 Å
O ×12 at 0.1608 0.8392 0.8442; neighbours 1 Ru at 1.87 Å, 4 Ba at 2.53–2.92 Å
Volume 361.2 Å³ per formula unit, formation energy -42.65 eV per formula unit

ScNbP2SO12
Space group Cc (No. 9), 68 atoms in the conventional cell
Cell: a = 15.133 Å, b = 8.728 Å, c = 9.011 Å, β = 125.33 °
Sc ×4 at 0.1141 0.2508 0.0808; neighbours 6 O at 2.02–2.09 Å
Nb ×4 at 0.3917 0.2599 0.9272; neighbours 6 O at 1.88–2.14 Å
P ×4 at 0.4990 0.4683 0.7529; neighbours 4 O at 1.48–1.58 Å
P ×4 at 0.1458 0.3895 0.7617; neighbours 4 O at 1.49–1.57 Å
S ×4 at 0.3595 0.9059 0.7418; neighbours 4 O at 1.44–1.49 Å
O ×4 at 0.5740 0.5633 0.9155; neighbours 1 P at 1.48 Å, 1 Sc at 2.05 Å
O ×4 at 0.4593 0.8399 0.8908; neighbours 1 S at 1.44 Å, 1 Sc at 2.09 Å
O ×4 at 0.6587 0.8589 0.9357; neighbours 1 P at 1.49 Å, 1 Sc at 2.02 Å
O ×4 at 0.9180 0.9255 0.0872; neighbours 1 P at 1.57 Å, 1 Nb at 1.91 Å
O ×4 at 0.0382 0.6845 0.0976; neighbours 1 P at 1.57 Å, 1 Nb at 1.94 Å
O ×4 at 0.8465 0.6191 0.0680; neighbours 1 S at 1.48 Å, 1 Nb at 2.14 Å
O ×4 at 0.0517 0.1421 0.2015; neighbours 1 P at 1.48 Å, 1 Sc at 2.04 Å
O ×4 at 0.1493 0.4442 0.2277; neighbours 1 P at 1.49 Å, 1 Sc at 2.02 Å
O ×4 at 0.2696 0.1553 0.2390; neighbours 1 S at 1.45 Å, 1 Sc at 2.09 Å
O ×4 at 0.4232 0.3758 0.7878; neighbours 1 P at 1.58 Å, 1 Nb at 1.88 Å
O ×4 at 0.3621 0.0749 0.7658; neighbours 1 S at 1.49 Å, 1 Nb at 2.04 Å
O ×4 at 0.2396 0.3044 0.7690; neighbours 1 P at 1.57 Å, 1 Nb at 1.92 Å
Volume 242.8 Å³ per formula unit, formation energy -44.26 eV per formula unit

CdSnO3
Space group P2_1/m (No. 11), 10 atoms in the conventional cell
Cell: a = 5.789 Å, b = 3.236 Å, c = 8.271 Å, β = 108.62 °
Cd ×2 at 0.5521 0.2500 0.8368; neighbours 5 O at 2.11–2.47 Å
Sn ×2 at 0.0174 0.7500 0.6738; neighbours 6 O at 1.99–2.15 Å
O ×2 at 0.8485 0.2500 0.7401; neighbours 2 Sn at 2.05 Å, 1 Cd at 2.11 Å
O ×2 at 0.8135 0.7500 0.4187; neighbours 3 Sn at 2.06–2.15 Å, 1 Cd at 2.47 Å
O ×2 at 0.6820 0.2500 0.1246; neighbours 1 Sn at 1.99 Å, 3 Cd at 2.20–2.26 Å
Volume 73.4 Å³ per formula unit, formation energy -8.20 eV per formula unit

# Crystal structures (±5 kJ/mol per atom)

Y2RuZn
Space group Fm-3m (No. 225), 16 atoms in the conventional cell
Cell: a = 6.919 Å
Y ×8 at 0.7500 0.2500 0.2500
Zn ×4 at 0.0000 0.5000 0.0000
Ru ×4 at 0.0000 0.5000 0.5000
Volume 82.8 Å³ per formula unit, formation energy -130 kJ/mol

ErRh2Ge
Space group P6_3/mmc (No. 194), 24 atoms in the conventional cell
Cell: a = 5.487 Å, c = 15.341 Å
Er ×4 at 0.6667 0.3333 0.0386
Er ×2 at 0.6667 0.3333 0.2500
Ge ×2 at 0.0000 0.0000 0.7500
Ge ×2 at 0.6667 0.3333 0.7500
Ge ×2 at 0.0000 0.0000 0.5000
Rh ×12 at 0.3356 0.1678 0.6271
Volume 66.7 Å³ per formula unit, formation energy -356 kJ/mol

Ca4Bi2Br4O3
Space group P1 (No. 1), 13 atoms in the conventional cell
Cell: a = 3.683 Å, b = 3.684 Å, c = 26.584 Å, α = 90.22 °, β = 93.61 °, γ = 119.98 °
Ca ×1 at 0.4529 0.2169 0.7295
Ca ×1 at 0.5017 0.7318 0.2706
Ca ×1 at 0.8988 0.4325 0.3709
Ca ×1 at 0.0575 0.5167 0.6292
Bi ×1 at 0.8946 0.8607 0.9251
Bi ×1 at 0.9842 0.9101 0.0747
Br ×1 at 0.3486 0.1603 0.5614
Br ×1 at 0.6079 0.7890 0.4387
Br ×1 at 0.7921 0.3748 0.2023
Br ×1 at 0.1620 0.5734 0.7978
O ×1 at 0.7555 0.8672 0.6796
O ×1 at 0.2001 0.0823 0.3204
O ×1 at 0.8442 0.9842 0.9998
Volume 311.6 Å³ per formula unit, formation energy -2462 kJ/mol

Cs8Re12S27
Space group P2_1 (No. 4), 94 atoms in the conventional cell
Cell: a = 10.033 Å, b = 17.498 Å, c = 13.731 Å, β = 100.10 °
Cs ×2 at 0.5033 0.4666 0.4226
Cs ×2 at 0.0269 0.0280 0.9374
Cs ×2 at 0.5529 0.1531 0.3611
Cs ×2 at 0.0521 0.3491 0.8586
Cs ×2 at 0.0269 0.1259 0.6453
Cs ×2 at 0.5195 0.3755 0.1414
Cs ×2 at 0.8828 0.4757 0.5620
Cs ×2 at 0.4458 0.0291 0.0841
Re ×2 at 0.6442 0.2832 0.8603
Re ×2 at 0.1401 0.2164 0.3586
Re ×2 at 0.9145 0.2989 0.1398
Re ×2 at 0.4221 0.2005 0.6402
Re ×2 at 0.6121 0.1464 0.7778
Re ×2 at 0.1065 0.3528 0.2749
Re ×2 at 0.9454 0.1642 0.2222
Re ×2 at 0.4554 0.3353 0.7221
Re ×2 at 0.9036 0.2826 0.3281
Re ×2 at 0.4070 0.2173 0.8274
Re ×2 at 0.6611 0.2642 0.6738
Re ×2 at 0.1524 0.2337 0.1715
S ×2 at 0.1176 0.3587 0.1029
S ×2 at 0.6253 0.1390 0.6059
S ×2 at 0.5943 0.1705 0.9474
S ×2 at 0.0928 0.3302 0.4456
S ×2 at 0.3318 0.2100 0.0768
S ×2 at 0.8383 0.2883 0.5779
S ×2 at 0.7420 0.3164 0.4338
S ×2 at 0.2430 0.1813 0.9311
S ×2 at 0.6807 0.3882 0.7525
S ×2 at 0.1706 0.1099 0.2511
S ×2 at 0.3841 0.0947 0.7464
S ×2 at 0.8790 0.4047 0.2465
S ×2 at 0.9646 0.1876 0.0533
S ×2 at 0.4767 0.3106 0.5539
S ×2 at 0.9370 0.1558 0.3950
S ×2 at 0.4388 0.3435 0.8941
S ×2 at 0.7764 0.3583 0.9959
S ×2 at 0.2822 0.1443 0.4944
S ×2 at 0.1904 0.4846 0.3022
S ×2 at 0.7038 0.0168 0.8119
S ×2 at 0.3745 0.4658 0.6816
S ×2 at 0.8276 0.0424 0.1677
S ×2 at 0.7342 0.2313 0.1967
S ×2 at 0.2422 0.2709 0.6942
S ×2 at 0.8255 0.2117 0.8068
S ×2 at 0.3200 0.2871 0.3020
S ×2 at 0.1794 0.4751 0.7088
Volume 1186.7 Å³ per formula unit, formation energy -3928 kJ/mol